Sc sulfides (calculated, ±3 kJ/mol per atom of the compound)

compound,S per Sc,formation energy per Sc (kJ/mol),formation energy per S (kJ/mol)
ScS,1.00,-403,-403
Sc2S3,1.50,-534,-356

---

Sc tellurides

- Sc9Te2: Te per Sc 0.22, formation energy per Sc -60 kJ/mol, formation energy per Te -268 kJ/mol
- Sc8Te3: Te per Sc 0.38, formation energy per Sc -101 kJ/mol, formation energy per Te -269 kJ/mol
- Sc2Te: Te per Sc 0.50, formation energy per Sc -133 kJ/mol, formation energy per Te -266 kJ/mol
- ScTe: Te per Sc 1.00, formation energy per Sc -256 kJ/mol, formation energy per Te -256 kJ/mol
- Sc2Te3: Te per Sc 1.50, formation energy per Sc -345 kJ/mol, formation energy per Te -230 kJ/mol

8 Sc9Te2 + 11 Te -> 9 Sc8Te3: -2974 ± 150 kJ/mol, or -270 per Te
Sc2Te + Te -> 2 ScTe: -247 ± 15 kJ/mol, or -247 per Te
2 ScTe + Te -> Sc2Te3: -178 ± 18 kJ/mol, or -178 per Te

---

Si oxides (±0.03 eV per atom of the compound)

compound  O per Si  formation energy per Si (eV)  formation energy per O (eV)
SiO2      2.00      -9.55                         -4.78
Si3O8     2.67      -9.54                         -3.58

3 SiO2 + O2 → Si3O8: 0.04 ± 0.2 eV, or 0.02 per O

---

Si bromides (±3 kJ/mol per atom of the compound)

| compound | Br per Si | formation energy per Si (kJ/mol) | formation energy per Br (kJ/mol) |
| --- | --- | --- | --- |
| SiBr3 | 3.00 | -334 | -111 |
| SiBr4 | 4.00 | -450 | -113 |

2 SiBr3 + Br2 → 2 SiBr4: -233 ± 19 kJ/mol, or -117 per Br

---

Sm sulfides (±0.7 kcal/mol per atom of the compound)

compound  S per Sm  formation energy per Sm (kcal/mol)  formation energy per S (kcal/mol)
SmS       1.00      -111                                -111
Sm3S4     1.33      -132                                -99
Sm2S3     1.50      -138                                -92
SmS2      2.00      -141                                -70

3 SmS + S → Sm3S4: -63 ± 6 kcal/mol, or -63 per S
2 Sm3S4 + S → 3 Sm2S3: -34 ± 12 kcal/mol, or -34 per S
Sm2S3 + S → 2 SmS2: -6 ± 5 kcal/mol, or -6 per S

---

Sm bromides

compound,Br per Sm,formation energy per Sm (kcal/mol),formation energy per Br (kcal/mol)
SmBr2,2.00,-157,-78
SmBr3,3.00,-198,-66